Crystal structures (calculated, from a machine-learned potential, ±1.2 kcal/mol per atom)

NaMg14Mo
Space group P4/mmm (No. 123), 16 atoms in the conventional cell
Cell: a = 6.275 Å, c = 8.871 Å
Na ×1; neighbours 12 Mg at 3.14–3.18 Å
Mg ×1; neighbours 12 Mg at 3.14–3.27 Å
Mg ×1; neighbours 12 Mg at 3.10–3.14 Å
Mg ×2; neighbours 8 Mg at 3.09 Å, 2 Mo at 3.14 Å, 2 Na at 3.14 Å
Mg ×2; neighbours 12 Mg at 3.14–3.19 Å
Mg ×8; neighbours 10 Mg at 2.97–3.30 Å, 1 Mo at 3.01 Å, 1 Na at 3.18 Å
Mo ×1; neighbours 12 Mg at 3.01–3.14 Å
Volume 349.3 Å³ per formula unit, formation energy 45 kcal/mol

MgSn3
Space group Cmmm (No. 65), 8 atoms in the conventional cell
Cell: a = 6.670 Å, b = 8.684 Å, c = 3.437 Å
Mg ×2; neighbours 10 Sn at 3.23–3.34 Å, 2 Mg at 3.44 Å
Sn ×2; neighbours 10 Sn at 3.23–3.44 Å, 2 Mg at 3.34 Å
Sn ×4; neighbours 4 Mg at 3.23 Å, 8 Sn at 3.23–3.44 Å
Volume 99.6 Å³ per formula unit, formation energy -1 kcal/mol

V2O3F
Space group Imma (No. 74), 24 atoms in the conventional cell
Cell: a = 5.884 Å, b = 6.288 Å, c = 6.741 Å
V ×4; neighbours 5 O at 1.74–1.93 Å, 1 F at 2.31 Å
V ×4; neighbours 4 O at 1.92–1.98 Å, 2 F at 2.00 Å
O ×4; neighbours 3 V at 1.74–1.98 Å
O ×8; neighbours 3 V at 1.92 Å
F ×4; neighbours 3 V at 2.00–2.31 Å
Volume 62.3 Å³ per formula unit, formation energy -370 kcal/mol

Y3TaO7
Space group Cmcm (No. 63), 44 atoms in the conventional cell
Cell: a = 7.372 Å, b = 10.447 Å, c = 7.440 Å
Y ×4; neighbours 8 O at 2.30–2.59 Å
Y ×8; neighbours 7 O at 2.19–2.44 Å
Ta ×4; neighbours 6 O at 1.97–1.99 Å
O ×16; neighbours 1 Ta at 1.97 Å, 3 Y at 2.26–2.59 Å
O ×4; neighbours 2 Ta at 1.99 Å, 2 Y at 2.44 Å
O ×4; neighbours 4 Y at 2.25–2.30 Å
O ×4; neighbours 4 Y at 2.19–2.35 Å
Volume 143.2 Å³ per formula unit, formation energy -962 kcal/mol

Pr2BC
Space group C2/m (No. 12), 16 atoms in the conventional cell
Cell: a = 13.206 Å, b = 3.624 Å, c = 9.500 Å, β = 131.52 °
Pr ×4; neighbours 3 C at 2.43–2.55 Å, 2 B at 2.89 Å, 11 Pr at 3.58–4.31 Å
Pr ×4; neighbours 2 C at 2.59 Å, 4 B at 2.71–2.87 Å, 11 Pr at 3.58–4.25 Å
B ×4; neighbours 1 C at 1.50 Å, 1 B at 1.66 Å, 6 Pr at 2.71–2.89 Å
C ×4; neighbours 1 B at 1.50 Å, 5 Pr at 2.43–2.59 Å
Volume 85.1 Å³ per formula unit, formation energy -36 kcal/mol

Re2PCl13
Space group P2_1/m (No. 11), 32 atoms in the conventional cell
Cell: a = 8.560 Å, b = 10.343 Å, c = 9.317 Å, β = 99.67 °
Re ×2; neighbours 6 Cl at 2.30–2.42 Å, 1 Re at 2.77 Å
Re ×2; neighbours 6 Cl at 2.29–2.42 Å, 1 Re at 2.77 Å
P ×2; neighbours 4 Cl at 1.93 Å
Cl ×4; neighbours 1 P at 1.94 Å
Cl ×2; neighbours 2 Re at 2.40–2.42 Å
Cl ×4; neighbours 2 Re at 2.41 Å
Cl ×2; neighbours 1 Re at 2.32 Å
Cl ×4; neighbours 1 Re at 2.29 Å
Cl ×2; neighbours 1 Re at 2.30 Å
Cl ×4; neighbours 1 Re at 2.30 Å
Cl ×2; neighbours 1 P at 1.93 Å
Cl ×2; neighbours 1 P at 1.93 Å
Volume 406.6 Å³ per formula unit, formation energy -287 kcal/mol

Rb9AlH4O8
Space group P2_1/c (No. 14), 88 atoms in the conventional cell
Cell: a = 12.958 Å, b = 6.772 Å, c = 18.921 Å, β = 91.10 °
Rb ×4; neighbours 5 O at 2.69–3.15 Å
Rb ×4; neighbours 6 O at 2.78–3.48 Å
Rb ×4; neighbours 5 O at 2.63–2.95 Å
Rb ×4; neighbours 5 O at 2.74–3.15 Å
Rb ×4; neighbours 6 O at 2.90–3.23 Å
Rb ×4; neighbours 6 O at 2.72–3.21 Å
Rb ×4; neighbours 5 O at 2.68–3.28 Å
Rb ×4; neighbours 5 O at 2.74–3.00 Å
Rb ×4; neighbours 5 O at 2.81–2.97 Å
Al ×4; neighbours 4 O at 1.79–1.80 Å
H ×4; neighbours 1 O at 0.96 Å
H ×4; neighbours 1 O at 0.96 Å
H ×4; neighbours 1 O at 0.96 Å
H ×4; neighbours 1 O at 0.97 Å
O ×4; neighbours 1 Al at 1.79 Å, 6 Rb at 2.69–3.23 Å
O ×4; neighbours 1 Al at 1.80 Å, 7 Rb at 2.76–3.48 Å
O ×4; neighbours 1 Al at 1.80 Å, 5 Rb at 2.63–2.81 Å
O ×4; neighbours 1 Al at 1.80 Å, 5 Rb at 2.68–2.90 Å
O ×4; neighbours 1 H at 0.96 Å, 6 Rb at 2.84–3.15 Å
O ×4; neighbours 1 H at 0.96 Å, 6 Rb at 2.83–3.29 Å
O ×4; neighbours 1 H at 0.96 Å, 6 Rb at 2.80–3.28 Å
O ×4; neighbours 1 H at 0.97 Å, 7 Rb at 2.76–3.21 Å
Volume 415.0 Å³ per formula unit, formation energy -838 kcal/mol

RbK2AsF6
Space group Fm-3m (No. 225), 40 atoms in the conventional cell
Cell: a = 9.207 Å
K ×8; neighbours 12 F at 3.27 Å
Rb ×4; neighbours 6 F at 2.57 Å
As ×4; neighbours 6 F at 2.03 Å
F ×24; neighbours 1 As at 2.03 Å, 1 Rb at 2.57 Å, 4 K at 3.27 Å
Volume 195.1 Å³ per formula unit, formation energy -585 kcal/mol